Relaxed crystal structures (computed, ±1.2 kcal/mol per atom)

NdSc4Si4
Space group P2_12_12_1 (No. 19), 36 atoms in the conventional cell
Cell: a = 7.039 Å, b = 7.322 Å, c = 13.836 Å
Nd ×4 at 0.2363 0.6748 0.1579; neighbours 7 Si at 2.90–3.22 Å, 11 Sc at 3.41–4.23 Å
Sc ×4 at 0.9286 0.6729 0.6235; neighbours 6 Si at 2.69–2.82 Å, 8 Sc at 3.18–3.90 Å, 2 Nd at 3.50 Å
Sc ×4 at 0.5769 0.3218 0.8732; neighbours 6 Si at 2.73–2.86 Å, 7 Sc at 3.19–3.72 Å, 3 Nd at 3.71–3.88 Å
Sc ×4 at 0.0941 0.0052 0.5013; neighbours 6 Si at 2.75–3.01 Å, 6 Sc at 3.18–3.33 Å, 2 Nd at 3.41–3.44 Å
Sc ×4 at 0.2702 0.3187 0.3521; neighbours 6 Si at 2.87–3.00 Å, 7 Sc at 3.31–3.90 Å, 4 Nd at 3.63–4.23 Å
Si ×4 at 0.0874 0.9617 0.7118; neighbours 1 Si at 2.48 Å, 6 Sc at 2.69–3.00 Å, 2 Nd at 3.03–3.22 Å
Si ×4 at 0.3940 0.0249 0.7930; neighbours 1 Si at 2.48 Å, 5 Sc at 2.75–2.89 Å, 2 Nd at 2.90–3.03 Å
Si ×4 at 0.9707 0.3710 0.4983; neighbours 1 Si at 2.51 Å, 6 Sc at 2.80–2.95 Å, 2 Nd at 2.98–3.04 Å
Si ×4 at 0.2238 0.6132 0.4980; neighbours 1 Si at 2.51 Å, 7 Sc at 2.71–3.01 Å, 1 Nd at 3.07 Å
Volume 178.3 Å³ per formula unit, formation energy -171 kcal/mol

NdSe2
Space group P2_1/c (No. 14), 12 atoms in the conventional cell
Cell: a = 8.357 Å, b = 4.142 Å, c = 8.296 Å, β = 90.09 °
Nd ×4 at 0.2244 0.7230 0.8729; neighbours 9 Se at 2.95–3.20 Å
Se ×4 at 0.5022 0.8166 0.1178; neighbours 1 Se at 2.48 Å, 4 Nd at 2.98–3.20 Å
Se ×4 at 0.1333 0.2437 0.6251; neighbours 5 Nd at 2.95–3.14 Å
Volume 71.8 Å³ per formula unit, formation energy -133 kcal/mol

Nd10Se19
Space group P4_2/n (No. 86), 58 atoms in the conventional cell, origin choice 2
Cell: a = 9.201 Å, c = 16.666 Å
Nd ×4 at 0.2500 0.7500 0.1159; neighbours 9 Se at 2.98–3.10 Å
Nd ×8 at 0.5541 0.6466 0.8954; neighbours 8 Se at 2.95–3.13 Å
Nd ×8 at 0.4580 0.3480 0.6202; neighbours 9 Se at 2.98–3.20 Å
Se ×4 at 0.7500 0.2500 0.0649; neighbours 5 Nd at 2.98–3.03 Å
Se ×8 at 0.8513 0.5522 0.9371; neighbours 5 Nd at 2.95–3.06 Å
Se ×8 at 0.4508 0.3475 0.9274; neighbours 5 Nd at 2.95–3.07 Å
Se ×8 at 0.8789 0.0665 0.2495; neighbours 1 Se at 2.48 Å, 4 Nd at 2.99–3.16 Å
Se ×8 at 0.9734 0.3192 0.2500; neighbours 1 Se at 2.48 Å, 4 Nd at 2.99–3.20 Å
Se ×2 at 0.7500 0.7500 0.2500; neighbours 4 Nd at 3.03 Å
Volume 705.5 Å³ per formula unit, formation energy -1323 kcal/mol
Same arrangement of atoms: La10S19, Pr10Se19, Nd10S19, Tm10S19

Relaxed crystal structures (±0.05 eV/atom)

### NdSe2
Space group P4/nmm (No. 129), 6 atoms in the conventional cell, origin choice 2
Cell: a = 4.106 Å, c = 8.398 Å
Nd ×2 at 0.2500 0.2500 0.7250; neighbours 9 Se at 3.00–3.09 Å
Se ×2 at 0.2500 0.7500 0.0000; neighbours 4 Nd at 3.09 Å
Se ×2 at 0.2500 0.2500 0.3665; neighbours 5 Nd at 3.00 Å
Volume 70.8 Å³ per formula unit, formation energy -1.890 eV/atom

### Nd12Si5Se28
Space group P3 (No. 143), 90 atoms in the conventional cell
Cell: a = 10.446 Å, c = 23.867 Å
Nd ×3 at 0.4564 0.4390 0.4283; neighbours 8 Se at 2.88–3.17 Å
Nd ×3 at 0.4637 0.4462 0.1880; neighbours 8 Se at 2.85–3.73 Å
Nd ×3 at 0.4554 0.4264 0.6721; neighbours 8 Se at 2.88–3.15 Å
Nd ×3 at 0.4630 0.4357 0.9270; neighbours 8 Se at 2.91–3.34 Å
Nd ×3 at 0.6997 0.8023 0.0606; neighbours 8 Se at 2.86–3.41 Å
Nd ×3 at 0.6852 0.7943 0.3070; neighbours 8 Se at 2.89–3.32 Å
Nd ×3 at 0.6783 0.7844 0.5455; neighbours 8 Se at 2.84–3.47 Å
Nd ×3 at 0.6941 0.7966 0.8031; neighbours 8 Se at 2.92–3.13 Å
Si ×1 at 0.6667 0.3333 0.0761; neighbours 4 Se at 2.26 Å
Si ×1 at 0.6667 0.3333 0.3276; neighbours 4 Se at 2.25–2.27 Å
Si ×1 at 0.6667 0.3333 0.5734; neighbours 4 Se at 2.21–2.30 Å
Si ×1 at 0.6667 0.3333 0.8216; neighbours 4 Se at 2.21–2.28 Å
Si ×1 at 0.0000 0.0000 0.2047; neighbours 4 Se at 2.26 Å
Si ×1 at 0.0000 0.0000 0.4501; neighbours 4 Se at 2.22–2.28 Å
Si ×1 at 0.0000 0.0000 0.6973; neighbours 4 Se at 2.20–2.29 Å
Si ×1 at 0.0000 0.0000 0.9519; neighbours 4 Se at 2.25–2.27 Å
Si ×1 at 0.3333 0.6667 0.7363; neighbours 6 Se at 2.47–2.59 Å
Si ×1 at 0.3333 0.6667 0.9855; neighbours 6 Se at 2.44–2.63 Å
Se ×3 at 0.4196 0.5248 0.0389; neighbours 1 Si at 2.44 Å, 4 Nd at 2.94–3.73 Å
Se ×3 at 0.4259 0.5037 0.3018; neighbours 4 Nd at 2.85–3.14 Å
Se ×3 at 0.4195 0.5145 0.7950; neighbours 1 Si at 2.59 Å, 4 Nd at 2.92–3.34 Å
Se ×3 at 0.4191 0.4958 0.5530; neighbours 4 Nd at 2.84–3.10 Å
Se ×3 at 0.4376 0.1867 0.3643; neighbours 1 Si at 2.27 Å, 3 Nd at 2.97–3.13 Å
Se ×3 at 0.4372 0.1923 0.1123; neighbours 1 Si at 2.27 Å, 3 Nd at 3.09–3.21 Å
Se ×3 at 0.4374 0.1792 0.6113; neighbours 1 Si at 2.30 Å, 3 Nd at 2.88–3.13 Å
Se ×3 at 0.4379 0.1861 0.8594; neighbours 1 Si at 2.28 Å, 3 Nd at 2.96–3.08 Å
Se ×1 at 0.6667 0.3333 0.2335; neighbours 1 Si at 2.25 Å, 3 Nd at 3.09 Å
Se ×1 at 0.6667 0.3333 0.4810; neighbours 1 Si at 2.21 Å, 3 Nd at 3.17 Å
Se ×1 at 0.6667 0.3333 0.7288; neighbours 1 Si at 2.21 Å, 3 Nd at 3.13 Å
Se ×1 at 0.6667 0.3333 0.9813; neighbours 1 Si at 2.26 Å, 3 Nd at 3.10 Å
Se ×3 at 0.5899 0.7624 0.1727; neighbours 4 Nd at 2.86–3.32 Å
Se ×3 at 0.5877 0.7554 0.4263; neighbours 4 Nd at 2.88–2.98 Å
Se ×3 at 0.5648 0.7435 0.6843; neighbours 1 Si at 2.47 Å, 4 Nd at 2.93–3.47 Å
Se ×3 at 0.5748 0.7526 0.9261; neighbours 1 Si at 2.63 Å, 4 Nd at 2.91–3.41 Å
Se ×3 at 0.8552 0.0856 0.2399; neighbours 1 Si at 2.27 Å, 3 Nd at 3.00–3.12 Å
Se ×3 at 0.8520 0.0803 0.4876; neighbours 1 Si at 2.28 Å, 3 Nd at 2.94–3.11 Å
Se ×3 at 0.8541 0.0820 0.7362; neighbours 1 Si at 2.29 Å, 3 Nd at 2.95–3.10 Å
Se ×3 at 0.8542 0.0845 0.9877; neighbours 1 Si at 2.27 Å, 3 Nd at 3.00–3.13 Å
Se ×1 at 0.0000 0.0000 0.1099; neighbours 1 Si at 2.26 Å, 3 Nd at 3.00 Å
Se ×1 at 0.0000 0.0000 0.3569; neighbours 1 Si at 2.22 Å, 3 Nd at 3.13 Å
Se ×1 at 0.0000 0.0000 0.8577; neighbours 1 Si at 2.25 Å, 3 Nd at 3.10 Å
Se ×1 at 0.0000 0.0000 0.6050; neighbours 1 Si at 2.20 Å, 3 Nd at 3.29 Å
Volume 1127.7 Å³ per formula unit, formation energy -1.638 eV/atom

### NdTe2Se
Space group Cmcm (No. 63), 16 atoms in the conventional cell
Cell: a = 4.244 Å, b = 24.817 Å, c = 4.246 Å
Nd ×4 at 0.5000 0.1773 0.2500; neighbours 5 Se at 2.95–3.07 Å, 4 Te at 3.35 Å
Te ×4 at 0.5000 0.4270 0.7500; neighbours 4 Te at 3.00 Å, 2 Nd at 3.35 Å
Te ×4 at 0.0000 0.4272 0.2500; neighbours 4 Te at 3.00 Å, 2 Nd at 3.35 Å
Se ×4 at 0.5000 0.2962 0.2500; neighbours 5 Nd at 2.95–3.07 Å
Volume 111.8 Å³ per formula unit, formation energy -1.337 eV/atom

### Nd4Si5
Space group Amm2 (No. 38), 18 atoms in the conventional cell
Cell: a = 3.908 Å, b = 4.266 Å, c = 24.694 Å
Nd ×2 at 0.5000 0.0000 0.5702; neighbours 8 Si at 3.05–3.26 Å, 8 Nd at 3.80–4.27 Å
Nd ×2 at 0.0000 0.5000 0.9307; neighbours 10 Si at 3.08–3.28 Å, 8 Nd at 3.81–4.27 Å
Nd ×2 at 0.5000 0.5000 0.7984; neighbours 7 Si at 2.99–3.16 Å, 10 Nd at 3.74–4.27 Å
Nd ×2 at 0.0000 0.0000 0.7023; neighbours 7 Si at 3.00–3.14 Å, 10 Nd at 3.74–4.27 Å
Si ×2 at 0.5000 0.5000 0.6703; neighbours 2 Si at 2.45 Å, 7 Nd at 3.00–3.26 Å
Si ×2 at 0.0000 0.0000 0.8296; neighbours 2 Si at 2.42 Å, 7 Nd at 2.99–3.28 Å
Si ×2 at 0.5000 0.0000 0.8875; neighbours 3 Si at 2.33–2.42 Å, 6 Nd at 3.06–3.08 Å
Si ×2 at 0.0000 0.5000 0.6107; neighbours 2 Si at 2.45 Å, 6 Nd at 3.06–3.11 Å
Si ×2 at 0.5000 0.0000 0.9820; neighbours 1 Si at 2.33 Å, 6 Nd at 3.05–3.16 Å
Volume 205.8 Å³ per formula unit, formation energy -0.752 eV/atom

### Nd3Si
Space group P6_3/mmc (No. 194), 8 atoms in the conventional cell
Cell: a = 6.745 Å, c = 5.191 Å
Nd ×6 at 0.3591 0.1796 0.7500; neighbours 14 Nd at 3.11–4.93 Å, 4 Si at 3.16–3.38 Å
Si ×2 at 0.6667 0.3333 0.2500; neighbours 12 Nd at 3.16–3.38 Å
Volume 102.3 Å³ per formula unit, formation energy -0.339 eV/atom

### Nd4Si7
Space group Cm (No. 8), 22 atoms in the conventional cell
Cell: a = 10.800 Å, b = 4.017 Å, c = 10.816 Å, β = 100.73 °
Nd ×2 at 0.5743 0.0000 0.8912; neighbours 10 Si at 3.04–3.27 Å, 8 Nd at 3.95–4.27 Å
Nd ×2 at 0.5799 0.5000 0.3907; neighbours 11 Si at 3.06–3.15 Å, 8 Nd at 4.00–4.18 Å
Nd ×2 at 0.3343 0.5000 0.6378; neighbours 9 Si at 3.01–3.14 Å, 8 Nd at 3.95–4.27 Å
Nd ×2 at 0.3281 0.0000 0.1367; neighbours 12 Si at 3.09–3.26 Å, 8 Nd at 3.99–4.18 Å
Si ×2 at 0.5485 0.0000 0.6025; neighbours 1 Si at 2.32 Å, 6 Nd at 3.04–3.14 Å
Si ×2 at 0.6189 0.0000 0.1831; neighbours 3 Si at 2.32 Å, 6 Nd at 3.09–3.13 Å
Si ×2 at 0.2658 0.0000 0.8296; neighbours 2 Si at 2.41 Å, 6 Nd at 3.04–3.27 Å
Si ×2 at 0.2919 0.5000 0.3458; neighbours 3 Si at 2.32–2.35 Å, 6 Nd at 3.06–3.15 Å
Si ×2 at 0.5355 0.5000 0.0964; neighbours 3 Si at 2.33–2.37 Å, 6 Nd at 3.08–3.13 Å
Si ×2 at 0.3661 0.5000 0.9226; neighbours 3 Si at 2.37–2.41 Å, 6 Nd at 3.04–3.15 Å
Si ×2 at 0.3740 0.0000 0.4412; neighbours 3 Si at 2.32–2.35 Å, 6 Nd at 3.01–3.24 Å
Volume 230.5 Å³ per formula unit, formation energy -0.684 eV/atom